Relaxed crystal structures (calculated, from a machine-learned potential, ±0.03 eV/atom)

### Li3Co3P4O16
Space group P1 (No. 1), 26 atoms in the conventional cell
Cell: a = 4.962 Å, b = 7.511 Å, c = 7.928 Å, α = 89.26 °, β = 89.80 °, γ = 83.12 °
Li ×1; neighbours 5 O at 1.85–2.31 Å
Li ×1; neighbours 5 O at 1.89–2.29 Å
Li ×1; neighbours 5 O at 1.84–2.35 Å
Co ×1; neighbours 6 O at 1.80–2.29 Å
Co ×1; neighbours 5 O at 1.86–2.12 Å
Co ×1; neighbours 6 O at 1.83–2.29 Å
P ×1; neighbours 4 O at 1.51–1.55 Å
P ×1; neighbours 4 O at 1.52–1.56 Å
P ×1; neighbours 4 O at 1.47–1.57 Å
P ×1; neighbours 4 O at 1.48–1.58 Å
O ×1; neighbours 1 P at 1.47 Å, 2 Li at 1.85–1.90 Å
O ×1; neighbours 1 P at 1.48 Å, 2 Li at 1.84–1.88 Å
O ×1; neighbours 1 P at 1.56 Å, 2 Co at 1.96–2.12 Å
O ×1; neighbours 1 P at 1.52 Å, 1 Li at 2.04 Å, 1 Co at 2.09 Å
O ×1; neighbours 1 P at 1.57 Å, 2 Co at 1.93–2.29 Å
O ×1; neighbours 1 P at 1.56 Å, 1 Co at 1.86 Å, 1 Li at 1.89 Å
O ×1; neighbours 1 P at 1.55 Å, 1 Co at 1.86 Å, 1 Li at 2.35 Å
O ×1; neighbours 1 P at 1.54 Å, 1 Li at 1.90 Å, 1 Co at 1.97 Å
O ×1; neighbours 1 P at 1.55 Å, 2 Co at 1.88–2.29 Å
O ×1; neighbours 1 P at 1.54 Å, 1 Li at 1.94 Å, 1 Co at 2.02 Å
O ×1; neighbours 1 P at 1.55 Å, 1 Co at 1.86 Å, 1 Li at 1.98 Å
O ×1; neighbours 1 P at 1.51 Å, 1 Li at 1.94 Å, 1 Co at 2.08 Å
O ×1; neighbours 1 P at 1.53 Å, 1 Li at 2.05 Å, 1 Co at 2.06 Å
O ×1; neighbours 1 P at 1.54 Å, 1 Co at 1.83 Å, 1 Li at 2.31 Å
O ×1; neighbours 1 P at 1.52 Å, 1 Li at 1.95 Å, 1 Co at 2.07 Å
O ×1; neighbours 1 P at 1.58 Å, 1 Co at 1.80 Å, 1 Li at 2.29 Å
Volume 293.3 Å³ per formula unit, formation energy -2.146 eV/atom

### LiNiPO4
Space group P-1 (No. 2), 14 atoms in the conventional cell
Cell: a = 4.428 Å, b = 5.095 Å, c = 7.168 Å, α = 89.84 °, β = 76.40 °, γ = 78.23 °
Li ×2; neighbours 3 O at 1.90–1.95 Å
Ni ×2; neighbours 5 O at 1.95–2.09 Å
P ×2; neighbours 4 O at 1.51–1.55 Å
O ×2; neighbours 1 P at 1.55 Å, 2 Ni at 1.95–2.09 Å
O ×2; neighbours 1 P at 1.54 Å, 2 Ni at 1.98 Å
O ×2; neighbours 1 P at 1.51 Å, 2 Li at 1.91–1.95 Å
O ×2; neighbours 1 P at 1.54 Å, 1 Li at 1.90 Å, 1 Ni at 2.02 Å
Volume 76.9 Å³ per formula unit, formation energy -2.240 eV/atom

Relaxed crystal structure (±0.03 eV per atom)

### Ca2MgReO6
Space group P2_1/c (No. 14), 20 atoms in the conventional cell
Cell: a = 5.376 Å, b = 5.498 Å, c = 9.352 Å, β = 124.49 °
Ca ×4 at 0.7644 0.0520 0.7546; neighbours 9 O at 2.32–3.12 Å
Mg ×2 at 0.0000 0.5000 0.0000; neighbours 6 O at 2.04–2.10 Å
Re ×2 at 0.5000 0.5000 0.5000; neighbours 6 O at 1.87–1.94 Å
O ×4 at 0.2715 0.2191 0.4561; neighbours 1 Re at 1.87 Å, 1 Mg at 2.10 Å, 3 Ca at 2.39–2.70 Å
O ×4 at 0.1638 0.6966 0.4556; neighbours 1 Re at 1.94 Å, 1 Mg at 2.04 Å, 3 Ca at 2.33–2.63 Å
O ×4 at 0.6582 0.4749 0.7437; neighbours 1 Re at 1.93 Å, 1 Mg at 2.04 Å, 3 Ca at 2.32–3.12 Å
Volume 113.9 Å³ per formula unit, formation energy -27.00 eV per formula unit